Relaxed crystal structures (calculated, machine-learned potential, ±3 kJ/mol per atom)

PdSbTe
Space group P2_13 (No. 198), 12 atoms in the conventional cell
Cell: a = 6.514 Å
Sb ×4 at 0.1279 0.1279 0.1279; neighbours 3 Pd at 2.67 Å, 1 Te at 2.87 Å
Te ×4 at 0.8733 0.8733 0.8733; neighbours 3 Pd at 2.72 Å, 1 Sb at 2.87 Å
Pd ×4 at 0.5039 0.5039 0.5039; neighbours 3 Sb at 2.67 Å, 3 Te at 2.72 Å
Volume 69.1 Å³ per formula unit, formation energy -123 kJ/mol

ErMnO3
Space group P6_3cm (No. 185), 30 atoms in the conventional cell
Cell: a = 6.094 Å, c = 11.368 Å
Er ×4 at 0.3333 0.6667 0.7288; neighbours 7 O at 2.25–2.39 Å
Er ×2 at 0.0000 0.0000 0.2732; neighbours 7 O at 2.25–2.30 Å
Mn ×6 at 0.0000 0.3336 0.9979; neighbours 5 O at 1.88–2.05 Å
O ×4 at 0.3333 0.6667 0.5183; neighbours 3 Mn at 2.04 Å, 1 Er at 2.39 Å
O ×2 at 0.0000 0.0000 0.4736; neighbours 3 Mn at 2.05 Å, 1 Er at 2.28 Å
O ×6 at 0.0000 0.6395 0.3335; neighbours 1 Mn at 1.88 Å, 3 Er at 2.29 Å
O ×6 at 0.0000 0.6944 0.6623; neighbours 1 Mn at 1.88 Å, 3 Er at 2.25 Å
Volume 60.9 Å³ per formula unit, formation energy -1478 kJ/mol

BaZr2SnO6
Space group Cm (No. 8), 20 atoms in the conventional cell
Cell: a = 8.381 Å, b = 8.312 Å, c = 4.151 Å, β = 90.07 °
Ba ×2 at 0.5103 0.5000 0.4998; neighbours 12 O at 2.77–3.31 Å
Zr ×4 at 0.7593 0.2555 0.9995; neighbours 6 O at 1.99–2.23 Å
Sn ×2 at 0.0679 0.5000 0.4906; neighbours 4 O at 2.25–2.42 Å
O ×4 at 0.2326 0.7138 0.5007; neighbours 2 Zr at 2.11 Å, 1 Sn at 2.25 Å, 2 Ba at 2.93–3.02 Å
O ×2 at 0.7449 0.5000 0.0011; neighbours 2 Zr at 2.04 Å, 2 Ba at 2.86 Å
O ×2 at 0.2055 0.5000 0.0045; neighbours 2 Zr at 2.17 Å, 2 Sn at 2.33–2.42 Å, 2 Ba at 3.28–3.31 Å
O ×4 at 0.9939 0.7793 0.0017; neighbours 2 Zr at 1.99–2.23 Å, 2 Ba at 2.77 Å
Volume 144.6 Å³ per formula unit, formation energy -3083 kJ/mol

Cu2P3O10
Space group P2_1/m (No. 11), 30 atoms in the conventional cell
Cell: a = 4.790 Å, b = 8.139 Å, c = 9.211 Å, β = 104.46 °
Cu ×4 at 0.4511 0.0636 0.6611; neighbours 6 O at 1.90–2.45 Å
P ×2 at 0.9874 0.2500 0.8691; neighbours 4 O at 1.52–1.58 Å
P ×2 at 0.9045 0.2500 0.4577; neighbours 4 O at 1.51–1.59 Å
P ×2 at 0.8496 0.7500 0.8077; neighbours 4 O at 1.48–1.59 Å
O ×4 at 0.1828 0.1094 0.8491; neighbours 1 P at 1.52 Å, 1 Cu at 2.43 Å
O ×4 at 0.3125 0.0932 0.2113; neighbours 1 P at 1.48 Å, 1 Cu at 1.90 Å
O ×2 at 0.3120 0.7500 0.2359; neighbours 1 P at 1.52 Å, 2 Cu at 1.99 Å
O ×4 at 0.7479 0.4046 0.4812; neighbours 1 P at 1.51 Å, 2 Cu at 1.92–2.45 Å
O ×2 at 0.7841 0.7500 0.4446; neighbours 1 P at 1.54 Å, 2 Cu at 1.99 Å
O ×2 at 0.0686 0.7500 0.9694; neighbours 2 P at 1.58–1.59 Å
O ×2 at 0.0832 0.7500 0.7132; neighbours 2 P at 1.58 Å
Volume 173.9 Å³ per formula unit, formation energy -2727 kJ/mol

Tl3Ag3Sb2S6
Space group P2_1/c (No. 14), 56 atoms in the conventional cell
Cell: a = 11.225 Å, b = 11.767 Å, c = 12.012 Å, β = 120.24 °
Tl ×4 at 0.2873 0.1166 0.3883; neighbours 7 S at 3.22–3.54 Å
Tl ×4 at 0.6619 0.2439 0.2327; neighbours 5 S at 2.93–3.62 Å
Tl ×4 at 0.6959 0.5105 0.4682; neighbours 6 S at 3.06–3.36 Å
Ag ×4 at 0.3895 0.6584 0.0669; neighbours 3 S at 2.46–2.57 Å
Ag ×4 at 0.9728 0.6391 0.4275; neighbours 4 S at 2.56–2.75 Å
Ag ×4 at 0.9720 0.8726 0.5514; neighbours 4 S at 2.54–2.73 Å
Sb ×4 at 0.3302 0.4165 0.2398; neighbours 3 S at 2.42–2.46 Å
Sb ×4 at 0.9981 0.8547 0.2528; neighbours 3 S at 2.42 Å
S ×4 at 0.2392 0.2501 0.6040; neighbours 1 Sb at 2.42 Å, 2 Ag at 2.57–2.59 Å, 3 Tl at 3.14–3.54 Å
S ×4 at 0.9116 0.1629 0.2081; neighbours 1 Sb at 2.42 Å, 2 Ag at 2.54–2.56 Å, 2 Tl at 3.11–3.36 Å
S ×4 at 0.5005 0.5309 0.8210; neighbours 1 Sb at 2.43 Å, 1 Ag at 2.57 Å, 4 Tl at 3.07–3.37 Å
S ×4 at 0.8561 0.4184 0.0262; neighbours 1 Sb at 2.43 Å, 3 Ag at 2.56–2.73 Å, 2 Tl at 3.28–3.62 Å
S ×4 at 0.1321 0.5740 0.6605; neighbours 1 Sb at 2.42 Å, 2 Ag at 2.56–2.75 Å, 3 Tl at 2.93–3.28 Å
S ×4 at 0.4919 0.3285 0.4484; neighbours 1 Ag at 2.46 Å, 1 Sb at 2.46 Å, 4 Tl at 3.06–3.34 Å
Volume 342.7 Å³ per formula unit, formation energy -384 kJ/mol

Mn4Si5O15
Space group P-1 (No. 2), 48 atoms in the conventional cell
Cell: a = 6.597 Å, b = 7.287 Å, c = 11.879 Å, α = 106.08 °, β = 94.99 °, γ = 93.98 °
Mn ×2 at 0.0335 0.1071 0.1610; neighbours 6 O at 2.12–2.49 Å
Mn ×2 at 0.1220 0.3244 0.4479; neighbours 6 O at 1.87–2.38 Å
Mn ×2 at 0.7479 0.2569 0.9675; neighbours 6 O at 1.81–2.17 Å
Mn ×2 at 0.8112 0.5001 0.2658; neighbours 6 O at 2.07–2.57 Å
Si ×2 at 0.2955 0.5415 0.2567; neighbours 4 O at 1.58–1.67 Å
Si ×2 at 0.4854 0.1975 0.1235; neighbours 4 O at 1.58–1.65 Å
Si ×2 at 0.8351 0.9348 0.3492; neighbours 4 O at 1.61–1.63 Å
Si ×2 at 0.7758 0.7222 0.0793; neighbours 4 O at 1.60–1.63 Å
Si ×2 at 0.6179 0.2711 0.4795; neighbours 4 O at 1.59–1.70 Å
O ×2 at 0.3327 0.9463 0.5799; neighbours 2 Si at 1.61 Å
O ×2 at 0.8902 0.7562 0.3967; neighbours 1 Si at 1.61 Å, 2 Mn at 2.07–2.09 Å
O ×2 at 0.0984 0.4014 0.2654; neighbours 1 Si at 1.62 Å, 3 Mn at 2.07–2.38 Å
O ×2 at 0.2546 0.6436 0.1565; neighbours 1 Si at 1.58 Å, 1 Mn at 1.81 Å
O ×2 at 0.2745 0.8289 0.8879; neighbours 1 Si at 1.62 Å, 3 Mn at 2.00–2.57 Å
O ×2 at 0.2608 0.1612 0.7879; neighbours 2 Si at 1.62 Å
O ×2 at 0.6292 0.3038 0.6199; neighbours 2 Si at 1.60–1.61 Å
O ×2 at 0.9749 0.9171 0.6602; neighbours 1 Si at 1.63 Å, 2 Mn at 1.90–2.18 Å
O ×2 at 0.3986 0.3099 0.4288; neighbours 1 Si at 1.59 Å, 1 Mn at 1.87 Å
O ×2 at 0.0387 0.1736 0.9665; neighbours 1 Si at 1.61 Å, 3 Mn at 2.05–2.49 Å
O ×2 at 0.8182 0.4065 0.4526; neighbours 1 Si at 1.70 Å, 3 Mn at 1.98–2.49 Å
O ×2 at 0.7988 0.5070 0.0840; neighbours 1 Si at 1.60 Å, 2 Mn at 1.95–2.17 Å
O ×2 at 0.4297 0.2602 0.0020; neighbours 2 Si at 1.63–1.65 Å, 1 Mn at 2.17 Å
O ×2 at 0.5140 0.5989 0.7725; neighbours 2 Si at 1.65–1.67 Å, 1 Mn at 2.18 Å
O ×2 at 0.6687 0.9730 0.8671; neighbours 1 Si at 1.58 Å, 2 Mn at 2.09–2.12 Å
Volume 272.0 Å³ per formula unit, formation energy -6304 kJ/mol